## Polymorphs of LaZr9O20 (computed, from a machine-learned potential, ±7 meV/atom)

a) P1, 346.5 Å³ per formula unit, relative energy 0 meV/atom; a = 6.352 Å, b = 7.312 Å, c = 8.189 Å, α = 77.2 °, β = 75.9 °, γ = 72.1 °
   La: 8 O at 2.33–2.54 Å
   Zr: 8 O at 2.02–2.92 Å
   O: 3 to 4 Zr at 2.02–2.92 Å, 0 to 1 La at 2.33–2.54 Å

b) P-1, 339.4 Å³ per formula unit, relative energy 18 meV/atom; a = 6.354 Å, b = 7.239 Å, c = 8.122 Å, α = 103.0 °, β = 97.7 °, γ = 107.3 °
   La: 8 O at 2.38–2.42 Å
   Zr: 8 O at 2.08–2.51 Å
   O: 3 to 4 Zr at 2.08–2.51 Å, 0 to 1 La at 2.38–2.42 Å


## Polymorphs of Li10GeP2Se12

A) P1, 550.7 Å³ per formula unit, energy above the lowest 0 meV/atom
   Li: 4 to 6 Se at 2.45–3.16 Å
   Ge: 4 Se at 2.33–2.38 Å
   P: 4 Se at 2.17–2.22 Å
   Se: 0 to 1 P at 2.17–2.22 Å, 3 to 5 Li at 2.45–3.16 Å, 0 to 1 Ge at 2.33–2.38 Å

B) P4_2mc, 545.4 Å³ per formula unit, energy above the lowest 10 meV/atom
   Li: 4 to 6 Se at 2.49–3.01 Å
   Ge: 4 Se at 2.35–2.37 Å
   P: 4 Se at 2.18–2.21 Å
   Se: 0 to 1 P at 2.18–2.21 Å, 3 to 5 Li at 2.49–3.01 Å, 0 to 1 Ge at 2.35–2.37 Å